# Crystal structures (calculated, ±1.2 kcal/mol per atom)

Mg6MnAl
Space group Amm2 (No. 38), 16 atoms in the conventional cell
Cell: a = 4.978 Å, b = 6.124 Å, c = 10.746 Å
Mg ×4; neighbours 8 Mg at 3.06–3.07 Å, 2 Mn at 3.08–3.10 Å, 2 Al at 3.09 Å
Mg ×4; neighbours 8 Mg at 3.03–3.15 Å, 2 Mn at 3.05 Å, 2 Al at 3.06 Å
Mg ×2; neighbours 2 Al at 3.04 Å, 10 Mg at 3.06–3.13 Å
Mg ×2; neighbours 2 Mn at 3.03 Å, 10 Mg at 3.03–3.15 Å
Mn ×2; neighbours 10 Mg at 3.03–3.10 Å, 2 Al at 3.06 Å
Al ×2; neighbours 10 Mg at 3.04–3.10 Å, 2 Mn at 3.06 Å
Volume 163.8 Å³ per formula unit, formation energy 10 kcal/mol

---

KH5S2O9
Space group P2_1/c (No. 14), 68 atoms in the conventional cell
Cell: a = 7.080 Å, b = 13.472 Å, c = 8.362 Å, β = 104.79 °
K ×4; neighbours 9 O at 2.68–3.38 Å
H ×4; neighbours 1 O at 0.99 Å
H ×4; neighbours 1 O at 1.00 Å
H ×4; neighbours 1 O at 1.00 Å
H ×4; neighbours 1 O at 0.99 Å
H ×4; neighbours 1 O at 1.02 Å
S ×4; neighbours 4 O at 1.43–1.56 Å
S ×4; neighbours 4 O at 1.44–1.56 Å
O ×4; neighbours 1 S at 1.43 Å, 2 K at 2.69–2.91 Å
O ×4; neighbours 1 S at 1.48 Å, 1 K at 3.38 Å
O ×4; neighbours 1 S at 1.45 Å, 1 K at 2.74 Å
O ×4; neighbours 1 H at 0.99 Å, 1 S at 1.56 Å, 1 K at 2.76 Å
O ×4; neighbours 1 S at 1.45 Å, 1 K at 2.73 Å
O ×4; neighbours 1 S at 1.44 Å, 2 K at 2.68–2.93 Å
O ×4; neighbours 1 S at 1.47 Å, 1 K at 2.72 Å
O ×4; neighbours 1 H at 1.00 Å, 1 S at 1.56 Å
O ×4; neighbours 3 H at 0.99–1.02 Å
Volume 192.8 Å³ per formula unit, formation energy -577 kcal/mol

---

Ga3Bi5Cl12
Space group R-3c (No. 167), 120 atoms in the conventional cell
Cell: a = 11.736 Å, c = 29.811 Å
Ga ×18; neighbours 4 Cl at 2.18 Å
Bi ×18; neighbours 2 Cl at 3.34 Å
Bi ×12; neighbours 3 Cl at 3.33 Å
Cl ×36; neighbours 1 Ga at 2.19 Å, 2 Bi at 3.33 Å
Cl ×36; neighbours 1 Ga at 2.18 Å
Volume 592.7 Å³ per formula unit, formation energy -486 kcal/mol
Same arrangement of atoms: Al3Bi5Cl12, Al3Bi5Br12


Na3Ga3Te2O12
Space group Ia-3d (No. 230), 160 atoms in the conventional cell
Cell: a = 12.313 Å
Na ×24 at 0.1250 0.0000 0.2500
Ga ×24 at 0.0000 0.7500 0.1250
Te ×16 at 0.2500 0.2500 0.7500
O ×96 at 0.4536 0.1446 0.0304
Volume 233.3 Å³ per formula unit, formation energy -863 kcal/mol

Zr3N4
Space group Pnma (No. 62), 28 atoms in the conventional cell
Cell: a = 9.695 Å, b = 3.273 Å, c = 10.783 Å
Zr ×4 at 0.7319 0.2500 0.1487
Zr ×4 at 0.6089 0.2500 0.4075
Zr ×4 at 0.5681 0.2500 0.8757
N ×4 at 0.3973 0.2500 0.4713
N ×4 at 0.0045 0.2500 0.2738
N ×4 at 0.8560 0.2500 0.5183
N ×4 at 0.7359 0.7500 0.2862
Volume 85.6 Å³ per formula unit, formation energy -272 kcal/mol

ThNCl
Space group P4/nmm (No. 129), 6 atoms in the conventional cell, origin choice 2
Cell: a = 4.074 Å, c = 6.877 Å
Th ×2 at 0.7500 0.7500 0.8330
N ×2 at 0.7500 0.2500 0.0000
Cl ×2 at 0.2500 0.2500 0.6196
Volume 57.1 Å³ per formula unit, formation energy -161 kcal/mol

ZrH4P2O9
Space group P2_1/c (No. 14), 64 atoms in the conventional cell
Cell: a = 9.280 Å, b = 5.346 Å, c = 15.539 Å, β = 108.42 °
Zr ×4 at 0.2548 0.7492 0.0256
P ×4 at 0.5023 0.2353 0.1057
P ×4 at 0.9250 0.7319 0.1066
H ×4 at 0.6804 0.5617 0.2272
H ×4 at 0.8342 0.7018 0.2142
H ×4 at 0.3725 0.7227 0.2451
H ×4 at 0.1696 0.0794 0.1885
O ×4 at 0.6390 0.1925 0.0749
O ×4 at 0.4179 0.9946 0.1087
O ×4 at 0.4019 0.4430 0.0550
O ×4 at 0.5647 0.3378 0.2077
O ×4 at 0.8598 0.9333 0.0351
O ×4 at 0.9107 0.4727 0.0609
O ×4 at 0.2296 0.6247 0.1490
O ×4 at 0.1139 0.8229 0.1174
O ×4 at 0.2291 0.1729 0.2435
Volume 182.8 Å³ per formula unit, formation energy -693 kcal/mol